Crystal structures (calculated, from a machine-learned potential, ±0.7 kcal/mol per atom)

### NaYS2
Space group R-3m (No. 166), 12 atoms in the conventional cell
Cell: a = 3.949 Å, c = 19.750 Å
Na ×3 at 0.6667 0.3333 0.3333; neighbours 6 S at 2.89 Å
Y ×3 at 0.3333 0.6667 0.1667; neighbours 6 S at 2.73 Å
S ×6 at 0.0000 0.0000 0.2431; neighbours 3 Y at 2.73 Å, 3 Na at 2.89 Å
Volume 88.9 Å³ per formula unit, formation energy -200 kcal/mol
Same arrangement of atoms: LaEuS2, ZnCoO2, Ti2CN, Nb2CN

---

### NaYZrS4
Space group P2/m (No. 10), 7 atoms in the conventional cell
Cell: a = 6.542 Å, b = 3.823 Å, c = 6.903 Å, β = 107.82 °
Na ×1 at 0.5000 0.0000 0.0000; neighbours 6 S at 2.91 Å
Y ×1 at 0.5000 0.5000 0.5000; neighbours 6 S at 2.69–2.72 Å
Zr ×1 at 0.0000 0.0000 0.5000; neighbours 6 S at 2.53–2.60 Å
S ×2 at 0.7772 0.5000 0.2767; neighbours 2 Zr at 2.60 Å, 1 Y at 2.72 Å, 2 Na at 2.91 Å
S ×2 at 0.2435 0.0000 0.2779; neighbours 1 Zr at 2.53 Å, 2 Y at 2.69 Å, 1 Na at 2.91 Å
Volume 164.4 Å³ per formula unit, formation energy -312 kcal/mol

---

### Na4Zn3S5
Space group Pnma (No. 62), 48 atoms in the conventional cell
Cell: a = 13.070 Å, b = 3.887 Å, c = 18.539 Å
Na ×4 at 0.9891 0.7500 0.7626; neighbours 6 S at 2.65–3.49 Å
Na ×4 at 0.0124 0.7500 0.4179; neighbours 5 S at 2.91–2.95 Å
Na ×4 at 0.1050 0.7500 0.9517; neighbours 6 S at 2.85–3.14 Å
Na ×4 at 0.2651 0.7500 0.8362; neighbours 5 S at 2.75–2.90 Å
Zn ×4 at 0.2079 0.7500 0.5415; neighbours 4 S at 2.37 Å
Zn ×4 at 0.3258 0.7500 0.2178; neighbours 4 S at 2.31–2.44 Å
Zn ×4 at 0.5815 0.7500 0.3669; neighbours 4 S at 2.33–2.43 Å
S ×4 at 0.1196 0.7500 0.6531; neighbours 3 Zn at 2.37–2.39 Å, 3 Na at 2.65–2.91 Å
S ×4 at 0.1545 0.7500 0.2478; neighbours 2 Zn at 2.31–2.33 Å, 4 Na at 2.71–2.75 Å
S ×4 at 0.3427 0.7500 0.9769; neighbours 2 Zn at 2.38 Å, 5 Na at 2.80–3.14 Å
S ×4 at 0.3995 0.7500 0.3388; neighbours 2 Zn at 2.43 Å, 6 Na at 2.81–2.90 Å
S ×4 at 0.3862 0.7500 0.5639; neighbours 3 Zn at 2.37 Å, 4 Na at 2.85–3.49 Å
Volume 235.4 Å³ per formula unit, formation energy -328 kcal/mol

---

### Na6ZnS4
Space group P6_3mc (No. 186), 22 atoms in the conventional cell
Cell: a = 8.871 Å, c = 6.849 Å
Na ×6 at 0.8526 0.7053 0.0381; neighbours 4 S at 2.72–2.88 Å
Na ×6 at 0.4694 0.9389 0.8658; neighbours 6 S at 2.80–3.41 Å
Zn ×2 at 0.3333 0.6667 0.2486; neighbours 4 S at 2.36 Å
S ×6 at 0.1873 0.3747 0.1414; neighbours 1 Zn at 2.36 Å, 7 Na at 2.72–3.13 Å
S ×2 at 0.6667 0.3333 0.0948; neighbours 1 Zn at 2.37 Å, 9 Na at 2.80–3.41 Å
Volume 233.4 Å³ per formula unit, formation energy -320 kcal/mol
Same arrangement of atoms: K6HgSe4, K6CoSe4, Na6FeS4, K6ZnS4